# Crystal structures (calculated, ±3 kJ/mol per atom)

Li5VP2O9
Space group Ibam (No. 72), 68 atoms in the conventional cell
Cell: a = 9.118 Å, b = 9.138 Å, c = 7.869 Å
Li ×4 at 0.5000 0.0000 0.7500; neighbours 4 O at 1.96 Å
Li ×8 at 0.5000 0.2757 0.7500; neighbours 5 O at 1.92–2.30 Å
Li ×8 at 0.2752 0.5000 0.7500; neighbours 5 O at 1.91–2.30 Å
V ×4 at 0.5000 0.5000 0.5000; neighbours 6 O at 1.97–2.04 Å
P ×8 at 0.2088 0.2916 0.5000; neighbours 4 O at 1.53–1.55 Å
O ×8 at 0.1231 0.8194 0.5000; neighbours 1 P at 1.55 Å, 1 V at 2.00 Å, 2 Li at 2.30 Å
O ×16 at 0.6411 0.1412 0.6597; neighbours 1 P at 1.53 Å, 3 Li at 1.91–1.96 Å
O ×8 at 0.1855 0.8755 0.0000; neighbours 1 P at 1.54 Å, 1 V at 2.04 Å, 2 Li at 2.30 Å
O ×4 at 0.5000 0.5000 0.2500; neighbours 2 V at 1.97 Å, 4 Li at 2.05 Å
Volume 163.9 Å³ per formula unit, formation energy -4311 kJ/mol

Li3V3P4O16
Space group P-1 (No. 2), 52 atoms in the conventional cell
Cell: a = 8.402 Å, b = 8.868 Å, c = 9.019 Å, α = 104.61 °, β = 115.26 °, γ = 101.70 °
Li ×2 at 0.7928 0.5367 0.9989; neighbours 4 O at 1.93–2.27 Å
Li ×2 at 0.8087 0.1700 0.0362; neighbours 4 O at 1.92–2.20 Å
Li ×2 at 0.6084 0.3066 0.1428; neighbours 4 O at 1.88–2.10 Å
V ×2 at 0.0016 0.8071 0.5045; neighbours 6 O at 1.95–2.17 Å
V ×2 at 0.3580 0.8138 0.3840; neighbours 6 O at 1.94–2.20 Å
V ×2 at 0.2908 0.2609 0.2229; neighbours 6 O at 1.91–2.08 Å
P ×2 at 0.5645 0.6317 0.3318; neighbours 4 O at 1.52–1.56 Å
P ×2 at 0.0160 0.9256 0.1927; neighbours 4 O at 1.52–1.55 Å
P ×2 at 0.5549 0.0213 0.2254; neighbours 4 O at 1.48–1.59 Å
P ×2 at 0.0536 0.4728 0.3108; neighbours 4 O at 1.51–1.57 Å
O ×2 at 0.8306 0.7884 0.0457; neighbours 1 P at 1.52 Å, 1 V at 2.07 Å, 1 Li at 2.09 Å
O ×2 at 0.4551 0.8641 0.0671; neighbours 1 P at 1.48 Å, 2 Li at 1.88–1.92 Å
O ×2 at 0.8510 0.4189 0.1643; neighbours 1 P at 1.52 Å, 3 Li at 1.98–2.09 Å
O ×2 at 0.3900 0.6614 0.2086; neighbours 1 P at 1.54 Å, 1 Li at 1.93 Å, 1 V at 1.96 Å
O ×2 at 0.7345 0.7148 0.3220; neighbours 1 P at 1.52 Å, 1 V at 1.96 Å
O ×2 at 0.1765 0.8625 0.1982; neighbours 1 P at 1.55 Å, 1 V at 1.94 Å, 1 Li at 2.12 Å
O ×2 at 0.5181 0.4439 0.2709; neighbours 1 P at 1.52 Å, 1 Li at 1.95 Å, 1 V at 2.04 Å
O ×2 at 0.7577 0.1095 0.2760; neighbours 1 P at 1.53 Å, 1 V at 1.95 Å
O ×2 at 0.1667 0.4218 0.2227; neighbours 1 P at 1.54 Å, 1 V at 1.93 Å, 1 Li at 2.27 Å
O ×2 at 0.4430 0.1371 0.1921; neighbours 1 P at 1.53 Å, 1 V at 1.91 Å, 1 Li at 2.10 Å
O ×2 at 0.5762 0.7144 0.5130; neighbours 1 P at 1.56 Å, 2 V at 2.08–2.20 Å
O ×2 at 0.0312 0.9649 0.3772; neighbours 1 P at 1.55 Å, 2 V at 2.06–2.17 Å
O ×2 at 0.1369 0.6690 0.3974; neighbours 1 P at 1.57 Å, 2 V at 2.10–2.15 Å
O ×2 at 0.9239 0.6091 0.5570; neighbours 1 P at 1.51 Å, 1 V at 1.99 Å
O ×2 at 0.0468 0.0914 0.1673; neighbours 1 P at 1.53 Å, 1 V at 2.05 Å, 1 Li at 2.20 Å
O ×2 at 0.4345 0.0017 0.6019; neighbours 1 P at 1.59 Å, 2 V at 1.97–2.07 Å
Volume 274.9 Å³ per formula unit, formation energy -6475 kJ/mol

Li3V3P8O29
Space group P1 (No. 1), 86 atoms in the conventional cell
Cell: a = 9.496 Å, b = 9.507 Å, c = 14.054 Å, α = 92.20 °, β = 92.19 °, γ = 119.53 °
Li: neighbours 4 O at 1.83–2.23 Å
V: neighbours 6 O at 1.75–2.02 Å
P: neighbours 4 O at 1.45–1.61 Å
O: neighbours 1 to 2 P at 1.45–1.61 Å, 0 to 2 Li at 1.83–2.23 Å, 0 to 1 V at 1.75–2.02 Å
Volume 550.4 Å³ per formula unit, formation energy -9788 kJ/mol

Li4V3P4O15
Space group Pna2_1 (No. 33), 104 atoms in the conventional cell
Cell: a = 16.936 Å, b = 10.462 Å, c = 6.537 Å
Li ×4 at 0.4993 0.5356 0.8278; neighbours 5 O at 2.05–2.31 Å
Li ×4 at 0.4699 0.9569 0.7294; neighbours 4 O at 2.09–2.17 Å
Li ×4 at 0.4118 0.1757 0.4378; neighbours 3 O at 1.89–1.93 Å
Li ×4 at 0.2737 0.7951 0.8391; neighbours 4 O at 2.12–2.44 Å
V ×4 at 0.3670 0.5251 0.0745; neighbours 6 O at 2.06–2.18 Å
V ×4 at 0.3312 0.0136 0.0993; neighbours 6 O at 2.08–2.22 Å
V ×4 at 0.2549 0.2734 0.8144; neighbours 6 O at 2.05–2.26 Å
P ×4 at 0.4486 0.7871 0.1499; neighbours 4 O at 1.51–1.60 Å
P ×4 at 0.4411 0.2533 0.9775; neighbours 4 O at 1.50–1.61 Å
P ×4 at 0.3326 0.5284 0.5701; neighbours 4 O at 1.51–1.57 Å
P ×4 at 0.2969 0.0064 0.5945; neighbours 4 O at 1.51–1.55 Å
O ×4 at 0.4930 0.8934 0.0395; neighbours 1 P at 1.52 Å, 3 Li at 1.89–2.17 Å
O ×4 at 0.4762 0.7955 0.3843; neighbours 2 P at 1.60 Å
O ×4 at 0.4675 0.6555 0.0680; neighbours 1 P at 1.51 Å, 1 Li at 2.08 Å, 1 V at 2.18 Å
O ×4 at 0.4566 0.3858 0.0616; neighbours 1 P at 1.51 Å, 2 Li at 2.06–2.31 Å, 1 V at 2.11 Å
O ×4 at 0.4269 0.1553 0.1471; neighbours 1 P at 1.53 Å, 2 Li at 1.93–2.17 Å, 1 V at 2.22 Å
O ×4 at 0.3798 0.2459 0.8115; neighbours 1 P at 1.50 Å, 1 V at 2.14 Å
O ×4 at 0.3858 0.5203 0.3851; neighbours 1 P at 1.51 Å, 1 V at 2.06 Å, 1 Li at 2.07 Å
O ×4 at 0.3611 0.8160 0.1572; neighbours 1 P at 1.51 Å, 2 V at 2.16–2.26 Å
O ×4 at 0.3811 0.5407 0.7627; neighbours 1 P at 1.51 Å, 1 Li at 2.05 Å, 1 V at 2.06 Å
O ×4 at 0.3510 0.0227 0.4132; neighbours 1 P at 1.51 Å, 1 Li at 1.91 Å, 1 V at 2.08 Å
O ×4 at 0.3466 0.9732 0.7828; neighbours 1 P at 1.53 Å, 2 Li at 2.12–2.27 Å, 1 V at 2.13 Å
O ×4 at 0.2770 0.4083 0.5746; neighbours 1 P at 1.57 Å, 1 Li at 2.12 Å, 2 V at 2.14 Å
O ×4 at 0.2715 0.6412 0.5592; neighbours 1 P at 1.57 Å, 2 V at 2.16–2.21 Å, 1 Li at 2.44 Å
O ×4 at 0.2649 0.3980 0.0681; neighbours 1 P at 1.55 Å, 2 V at 2.12–2.18 Å, 1 Li at 2.17 Å
O ×4 at 0.2555 0.6272 0.1064; neighbours 1 P at 1.55 Å, 2 V at 2.05–2.18 Å
Volume 289.6 Å³ per formula unit, formation energy -6315 kJ/mol

Li5V3P8O29
Space group P1 (No. 1), 90 atoms in the conventional cell
Cell: a = 9.530 Å, b = 9.539 Å, c = 13.888 Å, α = 89.81 °, β = 89.67 °, γ = 60.31 °
Li: neighbours 4 to 5 O at 1.87–2.32 Å
V: neighbours 6 O at 1.73–2.07 Å
P: neighbours 4 O at 1.45–1.64 Å
O: neighbours 1 to 2 P at 1.45–1.64 Å, 0 to 2 Li at 1.87–2.32 Å, 0 to 1 V at 1.73–2.07 Å
Volume 548.3 Å³ per formula unit, formation energy -10759 kJ/mol

Li4V3P8O29
Space group P1 (No. 1), 88 atoms in the conventional cell
Cell: a = 9.529 Å, b = 9.558 Å, c = 14.011 Å, α = 86.07 °, β = 86.23 °, γ = 60.43 °
Li: neighbours 4 O at 1.80–2.41 Å
V: neighbours 6 O at 1.71–2.05 Å
P: neighbours 4 O at 1.45–1.64 Å
O: neighbours 1 to 2 P at 1.45–1.64 Å, 0 to 2 Li at 1.80–2.41 Å, 0 to 1 V at 1.71–2.05 Å
Volume 553.3 Å³ per formula unit, formation energy -10254 kJ/mol